# Crystal structures (calculated, from a machine-learned potential, ±0.05 eV/atom)

Na4Sn4H10O11
Space group P2_1/c (No. 14), 116 atoms in the conventional cell
Cell: a = 12.705 Å, b = 8.443 Å, c = 16.822 Å, β = 123.99 °
Na ×4 at 0.5881 0.1486 0.9921
Na ×4 at 0.3114 0.4035 0.9156
Na ×4 at 0.0513 0.6804 0.8303
Na ×4 at 0.2521 0.0806 0.7780
Sn ×4 at 0.7385 0.4005 0.9358
Sn ×4 at 0.7897 0.9484 0.8278
Sn ×4 at 0.5009 0.8125 0.8498
Sn ×4 at 0.0362 0.2910 0.8999
H ×4 at 0.3174 0.1421 0.9686
H ×4 at 0.5103 0.4248 0.8998
H ×4 at 0.1858 0.8853 0.0068
H ×4 at 0.4043 0.2701 0.7983
H ×4 at 0.4933 0.0843 0.7803
H ×4 at 0.9369 0.7169 0.9196
H ×4 at 0.1213 0.0627 0.8482
H ×4 at 0.2923 0.7120 0.8262
H ×4 at 0.1486 0.8514 0.7728
H ×4 at 0.9083 0.9655 0.7460
O ×4 at 0.7914 0.1968 0.0207
O ×4 at 0.5899 0.8556 0.9947
O ×4 at 0.5942 0.4229 0.9588
O ×4 at 0.1556 0.4749 0.9415
O ×4 at 0.4739 0.0554 0.8263
O ×4 at 0.1515 0.1706 0.8658
O ×4 at 0.3323 0.8151 0.8423
O ×4 at 0.3523 0.3500 0.8015
O ×4 at 0.8900 0.7409 0.8520
O ×4 at 0.1494 0.5408 0.7542
O ×4 at 0.9361 0.3959 0.7633
Volume 374.1 Å³ per formula unit, formation energy -1.388 eV/atom

Na2TiH4O5
Space group P1 (No. 1), 12 atoms in the conventional cell
Cell: a = 2.972 Å, b = 4.642 Å, c = 8.934 Å, α = 85.09 °, β = 83.09 °, γ = 87.80 °
Na ×1 at 0.5970 0.5694 0.8025
Na ×1 at 0.4104 0.4903 0.1920
Ti ×1 at 0.0220 0.0762 0.9969
H ×1 at 0.7096 0.8352 0.3120
H ×1 at 0.5902 0.6129 0.4511
H ×1 at 0.0574 0.2640 0.5770
H ×1 at 0.3982 0.1775 0.6990
O ×1 at 0.5703 0.0315 0.8485
O ×1 at 0.4770 0.9914 0.1382
O ×1 at 0.0083 0.4525 0.9946
O ×1 at 0.3266 0.3254 0.6139
O ×1 at 0.8331 0.6737 0.3744
Volume 121.8 Å³ per formula unit, formation energy -1.823 eV/atom

Na3V5H18O23
Space group P-1 (No. 2), 98 atoms in the conventional cell
Cell: a = 8.419 Å, b = 10.721 Å, c = 11.528 Å, α = 105.60 °, β = 99.47 °, γ = 101.22 °
Na ×2 at 0.0236 0.2630 0.3117
Na ×2 at 0.7804 0.1401 0.4887
Na ×2 at 0.9609 0.7667 0.9708
V ×2 at 0.6870 0.4938 0.9837
V ×2 at 0.4414 0.5701 0.7922
V ×2 at 0.5323 0.2963 0.7252
V ×2 at 0.1813 0.3082 0.7561
V ×2 at 0.4152 0.2301 0.9482
H ×2 at 0.8823 0.9821 0.2795
H ×2 at 0.0503 0.0422 0.3756
H ×2 at 0.1744 0.0578 0.1728
H ×2 at 0.2923 0.1926 0.1876
H ×2 at 0.7270 0.0748 0.0786
H ×2 at 0.7387 0.2236 0.0977
H ×2 at 0.3418 0.4670 0.4048
H ×2 at 0.3439 0.4271 0.5246
H ×2 at 0.9903 0.3981 0.5517
H ×2 at 0.8294 0.4206 0.4884
H ×2 at 0.1142 0.4888 0.1965
H ×2 at 0.9357 0.4493 0.2121
H ×2 at 0.7175 0.8814 0.4865
H ×2 at 0.6471 0.9407 0.6001
H ×2 at 0.5224 0.9903 0.2693
H ×2 at 0.5439 0.1438 0.2909
H ×2 at 0.1297 0.8505 0.2215
H ×2 at 0.2701 0.8557 0.1523
O ×2 at 0.4367 0.4147 0.8870
O ×2 at 0.6485 0.6404 0.9214
O ×2 at 0.6355 0.3548 0.0519
O ×2 at 0.2230 0.4677 0.7247
O ×2 at 0.5228 0.1835 0.8211
O ×2 at 0.7356 0.4073 0.8534
O ×2 at 0.1336 0.4129 0.9164
O ×2 at 0.2131 0.1883 0.8500
O ×2 at 0.3091 0.2384 0.6565
O ×2 at 0.5297 0.4617 0.6905
O ×2 at 0.4494 0.6963 0.7405
O ×2 at 0.6123 0.2232 0.6184
O ×2 at 0.9934 0.2363 0.6779
O ×2 at 0.4119 0.1089 0.0055
O ×2 at 0.9412 0.0583 0.3512
O ×2 at 0.1768 0.1505 0.1786
O ×2 at 0.8031 0.1624 0.1159
O ×2 at 0.2702 0.4351 0.4547
O ×2 at 0.8988 0.3574 0.4800
O ×2 at 0.0329 0.4148 0.2031
O ×2 at 0.7418 0.9560 0.5625
O ×2 at 0.5374 0.0758 0.3323
O ×2 at 0.1642 0.8788 0.1546
Volume 478.4 Å³ per formula unit, formation energy -1.687 eV/atom

Na3V5H26O27
Space group P-1 (No. 2), 122 atoms in the conventional cell
Cell: a = 9.537 Å, b = 11.639 Å, c = 11.825 Å, α = 92.30 °, β = 113.30 °, γ = 100.29 °
Na: neighbours 6 O at 2.29–2.59 Å
V: neighbours 6 O at 1.60–2.34 Å
H: neighbours 1 O at 0.96–0.98 Å
O: neighbours 0 to 6 V at 1.60–2.34 Å, 0 to 2 Na at 2.29–2.59 Å, 0 to 2 H at 0.96–0.98 Å
Volume 588.6 Å³ per formula unit, formation energy -1.574 eV/atom

Na4VHO5
Space group Pnma (No. 62), 44 atoms in the conventional cell
Cell: a = 8.926 Å, b = 7.407 Å, c = 8.245 Å
Na ×8 at 0.6269 0.0133 0.3467
Na ×4 at 0.8720 0.2500 0.2425
Na ×4 at 0.5000 0.5000 0.0000
V ×4 at 0.3615 0.7500 0.3505
H ×4 at 0.6673 0.2500 0.0523
O ×8 at 0.1299 0.0599 0.7328
O ×4 at 0.1179 0.2500 0.3440
O ×4 at 0.9853 0.2500 0.9793
O ×4 at 0.7040 0.7500 0.0324
Volume 136.3 Å³ per formula unit, formation energy -2.094 eV/atom

Na3VH28O22
Space group P1 (No. 1), 54 atoms in the conventional cell
Cell: a = 7.524 Å, b = 8.631 Å, c = 8.974 Å, α = 63.53 °, β = 80.99 °, γ = 69.01 °
Na ×1 at 0.6430 0.7810 0.6241
Na ×1 at 0.3620 0.2236 0.3793
Na ×1 at 0.4969 0.5009 0.5063
V ×1 at 0.0016 0.9916 0.0031
H ×1 at 0.5088 0.1443 0.0747
H ×1 at 0.4960 0.8650 0.9248
H ×1 at 0.7398 0.1317 0.4581
H ×1 at 0.2579 0.8714 0.5432
H ×1 at 0.2547 0.4141 0.0100
H ×1 at 0.7643 0.5691 0.9731
H ×1 at 0.6335 0.3817 0.8272
H ×1 at 0.3644 0.6147 0.1806
H ×1 at 0.8114 0.3563 0.0644
H ×1 at 0.1369 0.6205 0.9651
H ×1 at 0.7500 0.0656 0.3211
H ×1 at 0.2248 0.9774 0.6522
H ×1 at 0.2756 0.2310 0.7120
H ×1 at 0.7235 0.7692 0.2899
H ×1 at 0.8608 0.2048 0.6223
H ×1 at 0.1724 0.8015 0.3540
H ×1 at 0.4384 0.5305 0.8124
H ×1 at 0.5673 0.4818 0.1961
H ×1 at 0.8834 0.3332 0.4411
H ×1 at 0.0941 0.6882 0.5283
H ×1 at 0.9628 0.4508 0.7315
H ×1 at 0.0337 0.5403 0.2693
H ×1 at 0.0440 0.5581 0.7845
H ×1 at 0.9728 0.4306 0.2054
H ×1 at 0.7082 0.8597 0.9169
H ×1 at 0.3180 0.0979 0.1158
H ×1 at 0.4844 0.1232 0.7040
H ×1 at 0.5189 0.8803 0.3084
O ×1 at 0.7354 0.1379 0.9775
O ×1 at 0.2662 0.8513 0.0358
O ×1 at 0.3882 0.2390 0.6425
O ×1 at 0.6137 0.7623 0.3636
O ×1 at 0.6958 0.0544 0.4298
O ×1 at 0.3118 0.9422 0.5717
O ×1 at 0.5612 0.5079 0.7574
O ×1 at 0.4453 0.4936 0.2534
O ×1 at 0.3898 0.1611 0.1368
O ×1 at 0.6073 0.8699 0.8530
O ×1 at 0.0629 0.1951 0.8284
O ×1 at 0.9385 0.7847 0.1712
O ×1 at 0.2125 0.5348 0.9177
O ×1 at 0.7894 0.4669 0.0812
O ×1 at 0.9535 0.5752 0.7066
O ×1 at 0.0504 0.4144 0.2923
O ×1 at 0.7903 0.2821 0.5171
O ×1 at 0.2005 0.7303 0.4728
O ×1 at 0.0327 0.0740 0.7696
O ×1 at 0.8331 0.1427 0.1026
O ×1 at 0.9405 0.7950 0.0043
O ×1 at 0.1977 0.9486 0.1416
Volume 487.0 Å³ per formula unit, formation energy -1.179 eV/atom